## Crystal structure (calculated, from a machine-learned potential, ±3 kJ/mol per atom)

KSr2I5
Space group P2_1/c (No. 14), 32 atoms in the conventional cell
Cell: a = 9.850 Å, b = 8.894 Å, c = 14.241 Å, β = 90.04 °
K ×4 at 0.9946 0.5426 0.8288
Sr ×4 at 0.4975 0.5258 0.8206
Sr ×4 at 0.2485 0.5743 0.5049
I ×4 at 0.9604 0.6718 0.5923
I ×4 at 0.2769 0.3316 0.6817
I ×4 at 0.2652 0.8083 0.7819
I ×4 at 0.2766 0.9596 0.5018
I ×4 at 0.4587 0.1630 0.9012
Volume 311.9 Å³ per formula unit, formation energy -1471 kJ/mol